# Relaxed crystal structure (calculated, from a machine-learned potential, ±0.05 eV per atom)

Fe2V4HO12
Space group P2_1 (No. 4), 38 atoms in the conventional cell
Cell: a = 4.906 Å, b = 8.737 Å, c = 9.498 Å, β = 90.54 °
V ×2 at 0.6042 0.9128 0.4480; neighbours 4 O at 1.65–1.77 Å
V ×2 at 0.1097 0.0839 0.0567; neighbours 4 O at 1.67–1.75 Å
V ×2 at 0.8804 0.2477 0.3467; neighbours 6 O at 1.64–2.22 Å
V ×2 at 0.4130 0.7466 0.1408; neighbours 6 O at 1.88–2.06 Å
Fe ×2 at 0.9016 0.5840 0.3581; neighbours 6 O at 1.93–2.14 Å
Fe ×2 at 0.3899 0.4169 0.1444; neighbours 6 O at 1.91–2.19 Å
H ×2 at 0.0964 0.8435 0.3134; neighbours 1 O at 0.97 Å
O ×2 at 0.9079 0.9128 0.7279; neighbours 2 Fe at 1.91–1.95 Å, 1 V at 1.92 Å
O ×2 at 0.4074 0.0833 0.7687; neighbours 1 V at 1.88 Å, 2 Fe at 1.93 Å
O ×2 at 0.7849 0.7501 0.4949; neighbours 2 V at 1.73–2.22 Å, 1 Fe at 2.03 Å
O ×2 at 0.2847 0.2490 0.0076; neighbours 2 V at 1.74–2.06 Å, 1 Fe at 2.02 Å
O ×2 at 0.9028 0.2507 0.7422; neighbours 1 H at 0.97 Å, 1 V at 1.92 Å, 1 Fe at 1.99 Å
O ×2 at 0.3920 0.7558 0.7542; neighbours 1 V at 1.64 Å, 1 Fe at 2.01 Å
O ×2 at 0.9259 0.5950 0.7686; neighbours 2 V at 1.67–1.98 Å
O ×2 at 0.4313 0.4006 0.7243; neighbours 2 V at 1.65–2.00 Å
O ×2 at 0.7241 0.4133 0.4754; neighbours 2 V at 1.77–2.05 Å, 1 Fe at 2.06 Å
O ×2 at 0.2093 0.5824 0.0275; neighbours 2 V at 1.75–2.05 Å, 1 Fe at 2.02 Å
O ×2 at 0.7876 0.0802 0.4826; neighbours 2 V at 1.75–2.01 Å, 1 Fe at 2.14 Å
O ×2 at 0.2910 0.9215 0.0155; neighbours 2 V at 1.72–2.02 Å, 1 Fe at 2.19 Å
Volume 203.6 Å³ per formula unit, formation energy -40.86 eV per formula unit

---

# Relaxed crystal structures (±0.07 eV per atom)

Pr2Fe17H3
Space group R-3m (No. 166), 66 atoms in the conventional cell
Cell: a = 8.652 Å, c = 12.424 Å
Pr ×6 at 0.3333 0.6667 0.3235
Fe ×9 at 0.8333 0.1667 0.1667
Fe ×18 at 0.9499 0.6166 0.3333
Fe ×18 at 0.1644 0.8356 0.1774
Fe ×6 at 0.3333 0.6667 0.5701
H ×9 at 0.1667 0.8333 0.3333
Volume 268.5 Å³ per formula unit, formation energy -0.26 eV per formula unit
Same arrangement of atoms: Fe17Th2H3, Nd2Fe17H3, Sm2Fe17H3, Ce2Fe17H3

---

Fe17Th2H3
Space group R-3m (No. 166), 66 atoms in the conventional cell
Cell: a = 8.652 Å, c = 12.393 Å
Th ×6 at 0.3333 0.6667 0.3236
Fe ×9 at 0.8333 0.1667 0.1667
Fe ×18 at 0.9495 0.6161 0.3333
Fe ×18 at 0.1650 0.8350 0.1764
Fe ×6 at 0.3333 0.6667 0.5706
H ×9 at 0.1667 0.8333 0.3333
Volume 267.8 Å³ per formula unit, formation energy -0.81 eV per formula unit
Same arrangement of atoms: Ce2Fe17H3, Sm2Fe17H3, Gd2Fe17H3, Co17Y2H3